## Crystal structure (computed, machine-learned potential, ±0.7 kcal/mol per atom)

### RbZnF3
Space group P6_3/mmc (No. 194), 30 atoms in the conventional cell
Cell: a = 5.856 Å, c = 14.335 Å
Rb ×4 at 0.6667 0.3333 0.9032; neighbours 12 F at 2.88–3.05 Å
Rb ×2 at 0.0000 0.0000 0.2500; neighbours 12 F at 2.93–2.96 Å
Zn ×4 at 0.6667 0.3333 0.1533; neighbours 6 F at 2.00–2.06 Å
Zn ×2 at 0.0000 0.0000 0.0000; neighbours 6 F at 2.03 Å
F ×12 at 0.1655 0.3311 0.9200; neighbours 2 Zn at 2.00–2.03 Å, 4 Rb at 2.94–3.05 Å
F ×6 at 0.0337 0.5168 0.7500; neighbours 2 Zn at 2.06 Å, 4 Rb at 2.88–2.93 Å
Volume 71.0 Å³ per formula unit, formation energy −330 kcal/mol
Same arrangement of atoms: RbCoF3, Na3IO, RbMgH3, RbMgF3